## Ternary iodides from TcI4 and iodides of the alkali metals (calculated, ±0.07 eV)

element: K, Rb, Cs
reaction: 2 KI + TcI4 → K2TcI6, 2 RbI + TcI4 → Rb2TcI6, 2 CsI + TcI4 → Cs2TcI6
reaction energy per formula unit formed (eV): -0.14, -0.33, -0.69
change in volume (%): -2.1, -4.7, 1.1

---

## Ternary iodides from ZnI2 and iodides of the alkali metals (±0.05 eV)

| element | reaction | energy per formula unit of product (eV) | change in volume (%) |
| --- | --- | --- | --- |
| Li | 2 LiI + ZnI2 = Li2ZnI4 | 0.02 | -8.6 |
| K | 2 KI + ZnI2 = K2ZnI4 | -0.03 | -0.2 |
| Rb | 2 RbI + ZnI2 = Rb2ZnI4 | -0.19 | -2.0 |
| Cs | 2 CsI + ZnI2 = Cs2ZnI4 | -0.28 | 7.7 |

---

## I2 polymorphs (±1.3 kJ/mol)

1) I4/mmm, 73.3 Å³ per formula unit, relative energy 31.0 kJ/mol; a = 3.193 Å, c = 7.190 Å
   I (0.000, 0.000, 0.000): 4 I at 3.19 Å

2) Cmce, 80.3 Å³ per formula unit, relative energy 0.0 kJ/mol; a = 7.063 Å, b = 4.746 Å, c = 9.581 Å
   I (0.500, 0.159, 0.118): 1 I at 2.73 Å

3) Immm, 76.3 Å³ per formula unit, relative energy 24.2 kJ/mol; a = 2.949 Å, b = 3.647 Å, c = 7.089 Å
   I (0.000, 0.000, 0.000): 2 I at 2.95 Å

4) C2/m, 76.4 Å³ per formula unit, relative energy 24.2 kJ/mol; a = 4.678 Å, b = 7.092 Å, c = 2.948 Å, β = 128.7 °
   I (0.000, 0.000, 0.000): 2 I at 2.95 Å

5) Immm, 76.4 Å³ per formula unit, relative energy 24.2 kJ/mol; a = 2.949 Å, b = 3.654 Å, c = 7.092 Å
   I (0.000, 0.500, 0.000): 2 I at 2.95 Å

---

## T3I (P6_3/mmc), T = Ce, Pr, Nd, Pm and Sm (±0.7 kcal/mol per atom)

compound: Ce3I, Pr3I, Nd3I, Pm3I, Sm3I
a (Å): 6.784, 6.855, 6.825, 6.819, 6.907
c (Å): 5.659, 5.716, 5.698, 5.697, 5.783
T–I distance (Å): 3.39, 3.43, 3.41, 3.41, 3.45
formation energy from the elements (kcal/mol): -27, -20, -19, -18, -19